Mixtures of solids and their lowest-energy products at 0 K (calculated)

FeCl2 + YCl3: no products of lower energy found
2 KCl + WCl4 → K2WCl6   -10 ± 1.5 kcal/mol
4 CCl3 + 3 U → 4 C + 3 UCl4   -635 ± 9 kcal/mol
2 SbF3 + AsF5 → AsF3 + 2 SbF4   -12 ± 2 kcal/mol
Hg2Br2 + SiBr4: no products of lower energy found
3 PbTe + 2 Pu → 3 Pb + Pu2Te3   -119 ± 7 kcal/mol
3 Rb2O + 3 CoO → Rb5Co2O4 + RbCoO2   -57 ± 6 kcal/mol
KCl + Pb: no products of lower energy found
Dy2Te3 + 2 Pr → Dy + DyTe + 2 PrTe   -39 ± 6 kcal/mol
Er2Se3 + Sc → 2 ErSe + ScSe   -18 ± 5 kcal/mol

3 FeCl2 + MoCl6 = 3 FeCl3 + MoCl3   -0.88 ± 0.12 eV
BaCl2 + Pb: no products of lower energy found
FeCl2 + Co: no products of lower energy found
4 NiCl2 + 3 Nb = 4 Ni + Nb3Cl8   -3.78 ± 0.3 eV
BaBr2 + CuBr2: no products of lower energy found
Y2Se3 + HgSe: no products of lower energy found
CdF2 + NiF2: no products of lower energy found
Rb2S + WS2: no products of lower energy found
GaI3 + CsI: no products of lower energy found
SiO2 + Dy2O3 = Dy2SiO5   -0.84 ± 0.13 eV

FeCl3 + Lu → Fe + LuCl3   -5.64 ± 0.1 eV
GdCl3 + Ag: no products of lower energy found
Y2O3 + Re: no products of lower energy found
CaBr2 + Pa: no products of lower energy found
2 ZrBr4 + Pb → PbBr2 + 2 ZrBr3   -0.82 ± 0.2 eV
2 TaI5 + 5 Ba → 2 Ta + 5 BaI2   -25.54 ± 0.3 eV
CeI3 + Tc: no products of lower energy found
NdBr3 + Mn: no products of lower energy found